# Crystal structure (calculated, machine-learned potential, ±0.7 kcal/mol per atom)

### Li2CoFe3O8
Space group Cm (No. 8), 28 atoms in the conventional cell
Cell: a = 9.863 Å, b = 5.803 Å, c = 5.802 Å, β = 125.77 °
Li ×2 at 0.6234 0.5000 0.8925
Li ×2 at 0.9988 0.5000 0.4992
Fe ×4 at 0.7522 0.2555 0.5009
Fe ×2 at 0.9966 0.5000 0.9899
Co ×2 at 0.8774 0.0000 0.1085
O ×2 at 0.7635 0.5000 0.7626
O ×4 at 0.9852 0.2753 0.7562
O ×2 at 0.7522 0.5000 0.2952
O ×4 at 0.5117 0.7683 0.2446
O ×2 at 0.7491 0.0000 0.7107
O ×2 at 0.7404 0.0000 0.2380
Volume 134.7 Å³ per formula unit, formation energy -501 kcal/mol